## Crystal structures (computed, from a machine-learned potential, ±1.2 kcal/mol per atom)

Cr7GeN6
Space group P1 (No. 1), 56 atoms in the conventional cell
Cell: a = 5.012 Å, b = 9.914 Å, c = 11.296 Å, α = 97.35 °, β = 90.67 °, γ = 93.56 °
Cr ×1 at 0.7710 0.0208 0.0468
Cr ×1 at 0.7735 0.4712 0.4469
Cr ×1 at 0.7565 0.5296 0.0521
Cr ×1 at 0.7330 0.9770 0.4415
Cr ×1 at 0.2845 0.9772 0.9434
Cr ×1 at 0.2571 0.5118 0.5509
Cr ×1 at 0.2252 0.4875 0.9460
Cr ×1 at 0.2615 0.0240 0.5510
Cr ×1 at 0.1102 0.2174 0.4165
Cr ×1 at 0.3149 0.2051 0.8633
Cr ×1 at 0.4231 0.7452 0.6642
Cr ×1 at 0.1251 0.7770 0.0781
Cr ×1 at 0.9009 0.7978 0.5963
Cr ×1 at 0.6147 0.7514 0.1705
Cr ×1 at 0.5840 0.2490 0.3235
Cr ×1 at 0.8358 0.2583 0.9465
Cr ×1 at 0.4033 0.3012 0.0939
Cr ×1 at 0.1082 0.2545 0.6644
Cr ×1 at 0.0902 0.7440 0.8327
Cr ×1 at 0.3342 0.7500 0.4465
Cr ×1 at 0.6124 0.7369 0.9344
Cr ×1 at 0.8110 0.7003 0.3685
Cr ×1 at 0.9306 0.2457 0.1628
Cr ×1 at 0.6184 0.2509 0.5561
Cr ×1 at 0.4944 0.9940 0.2429
Cr ×1 at 0.9832 0.4946 0.7461
Cr ×1 at 0.5284 0.0004 0.7446
Cr ×1 at 0.0217 0.4994 0.2472
Ge ×1 at 0.0059 0.0087 0.2482
Ge ×1 at 0.5003 0.5181 0.7564
Ge ×1 at 0.0159 0.0010 0.7511
Ge ×1 at 0.5089 0.5015 0.2520
N ×1 at 0.5735 0.1614 0.1628
N ×1 at 0.9271 0.3962 0.5889
N ×1 at 0.9086 0.5978 0.9040
N ×1 at 0.5307 0.8286 0.3270
N ×1 at 0.4417 0.8348 0.8234
N ×1 at 0.1041 0.5851 0.4090
N ×1 at 0.0441 0.4042 0.0825
N ×1 at 0.4427 0.1737 0.6833
N ×1 at 0.9331 0.1319 0.5386
N ×1 at 0.5345 0.3721 0.9552
N ×1 at 0.6187 0.6465 0.5208
N ×1 at 0.9413 0.8651 0.9605
N ×1 at 0.0381 0.8647 0.4564
N ×1 at 0.4201 0.6371 0.0468
N ×1 at 0.4219 0.3606 0.4566
N ×1 at 0.1240 0.1520 0.0168
N ×1 at 0.9371 0.3329 0.3230
N ×1 at 0.6119 0.0914 0.9042
N ×1 at 0.5493 0.9001 0.5821
N ×1 at 0.9474 0.6750 0.1899
N ×1 at 0.0709 0.6605 0.6684
N ×1 at 0.4656 0.8921 0.0792
N ×1 at 0.4407 0.1034 0.4103
N ×1 at 0.0348 0.3315 0.8251
Volume 138.9 Å³ per formula unit, formation energy -83 kcal/mol

NbCrGe
Space group P-62m (No. 189), 9 atoms in the conventional cell
Cell: a = 6.745 Å, c = 3.364 Å
Nb ×3 at 0.0000 0.5954 0.0000
Cr ×3 at 0.2570 0.0000 0.5000
Ge ×2 at 0.6667 0.3333 0.5000
Ge ×1 at 0.0000 0.0000 0.0000
Volume 44.2 Å³ per formula unit, formation energy -26 kcal/mol

NbCrGe
Space group Amm2 (No. 38), 24 atoms in the conventional cell
Cell: a = 7.809 Å, b = 5.034 Å, c = 8.939 Å
Nb ×4 at 0.3157 0.5000 0.1675
Nb ×4 at 0.1920 0.0000 0.3353
Cr ×4 at 0.2534 0.5000 0.4940
Cr ×4 at 0.5000 0.7522 0.4193
Ge ×2 at 0.5000 0.0000 0.1760
Ge ×4 at 0.0000 0.7452 0.0824
Ge ×2 at 0.0000 0.5000 0.3271
Volume 43.9 Å³ per formula unit, formation energy -11 kcal/mol

NdCrGeO5
Space group Pbam (No. 55), 32 atoms in the conventional cell
Cell: a = 7.471 Å, b = 8.503 Å, c = 5.735 Å
Nd ×4 at 0.3552 0.8253 0.5000
Cr ×4 at 0.0000 0.0000 0.2445
Ge ×4 at 0.1141 0.6422 0.0000
O ×8 at 0.1016 0.7825 0.2414
O ×4 at 0.3354 0.5739 0.0000
O ×4 at 0.3361 0.5520 0.5000
O ×4 at 0.0000 0.5000 0.2079
Volume 91.1 Å³ per formula unit, formation energy -511 kcal/mol